KPr3 polymorphs (calculated, from a machine-learned potential, ±0.6 kcal/mol)

a) P6_3/mmc, 155.6 Å³ per formula unit, energy above the lowest 0.0 kcal/mol
   K: 12 Pr at 3.83–3.88 Å
   Pr: 8 Pr at 3.59–4.17 Å, 4 K at 3.83–3.88 Å
b) Pm-3m, 151.3 Å³ per formula unit, energy above the lowest 2.9 kcal/mol
   K: 12 Pr at 3.77 Å
   Pr: 8 Pr at 3.77 Å, 4 K at 3.77 Å